## Crystal structures (calculated, machine-learned potential, ±5 kJ/mol per atom)

Zr4CoNi
Space group I422 (No. 97), 12 atoms in the conventional cell
Cell: a = 6.406 Å, c = 5.324 Å
Zr ×8 at 0.6655 0.1655 0.7500; neighbours 2 Co at 2.74 Å, 2 Ni at 2.74 Å, 11 Zr at 3.00–3.40 Å
Co ×2 at 0.5000 0.5000 0.5000; neighbours 2 Ni at 2.66 Å, 8 Zr at 2.74 Å
Ni ×2 at 0.0000 0.0000 0.5000; neighbours 2 Co at 2.66 Å, 8 Zr at 2.74 Å
Volume 109.2 Å³ per formula unit, formation energy -161 kJ/mol

KAlH4P4O14
Space group P-1 (No. 2), 24 atoms in the conventional cell
Cell: a = 4.863 Å, b = 7.404 Å, c = 7.716 Å, α = 82.51 °, β = 84.31 °, γ = 74.15 °
K ×1 at 0.0000 0.0000 0.0000; neighbours 8 O at 2.69–3.16 Å
Al ×1 at 0.0000 0.5000 0.0000; neighbours 6 O at 1.87–1.90 Å
P ×2 at 0.4205 0.6053 0.2278; neighbours 4 O at 1.49–1.59 Å
P ×2 at 0.3147 0.2362 0.3153; neighbours 4 O at 1.49–1.60 Å
H ×2 at 0.1263 0.7822 0.4139; neighbours 1 O at 1.00 Å
H ×2 at 0.3132 0.9964 0.6198; neighbours 1 O at 1.00 Å
O ×2 at 0.1649 0.1639 0.4756; neighbours 1 P at 1.49 Å
O ×2 at 0.1661 0.2788 0.1474; neighbours 1 P at 1.50 Å, 1 Al at 1.90 Å, 1 K at 2.81 Å
O ×2 at 0.2430 0.6283 0.0732; neighbours 1 P at 1.51 Å, 1 Al at 1.87 Å, 1 K at 2.69 Å
O ×2 at 0.3761 0.4280 0.3557; neighbours 2 P at 1.59–1.60 Å
O ×2 at 0.2686 0.4120 0.8170; neighbours 1 P at 1.49 Å, 1 Al at 1.88 Å
O ×2 at 0.3060 0.7751 0.3362; neighbours 1 H at 1.00 Å, 1 P at 1.55 Å, 1 K at 3.16 Å
O ×2 at 0.3850 0.9019 0.7207; neighbours 1 H at 1.00 Å, 1 P at 1.56 Å, 1 K at 2.75 Å
Volume 264.4 Å³ per formula unit, formation energy -5362 kJ/mol

CuInSe2
Space group P-4m2 (No. 115), 4 atoms in the conventional cell
Cell: a = 4.089 Å, c = 5.749 Å
In ×1 at 0.0000 0.0000 0.5000; neighbours 4 Se at 2.58 Å
Cu ×1 at 0.5000 0.5000 0.0000; neighbours 4 Se at 2.42 Å
Se ×2 at 0.5000 0.0000 0.2255; neighbours 2 Cu at 2.42 Å, 2 In at 2.58 Å
Volume 96.1 Å³ per formula unit, formation energy -228 kJ/mol

* * *

## Crystal structures (±6 kJ/mol per atom)

Li9Fe5O12
Space group C2/m (No. 12), 52 atoms in the conventional cell
Cell: a = 5.142 Å, b = 8.917 Å, c = 9.957 Å, β = 97.67 °
Li ×4 at 0.1925 0.0000 0.7500; neighbours 3 O at 1.80–2.06 Å
Li ×4 at 0.7528 0.5000 0.3053; neighbours 4 O at 1.83–1.93 Å
Li ×8 at 0.4332 0.2167 0.2482; neighbours 5 O at 1.87–2.43 Å
Li ×2 at 0.5000 0.5000 0.5000; neighbours 6 O at 2.14–2.24 Å
Fe ×4 at 0.0000 0.1641 0.0000; neighbours 6 O at 2.01–2.06 Å
Fe ×2 at 0.5000 0.0000 0.0000; neighbours 6 O at 2.03 Å
Fe ×4 at 0.5000 0.1698 0.5000; neighbours 6 O at 2.03–2.04 Å
O ×4 at 0.1943 0.0000 0.1095; neighbours 1 Li at 1.93 Å, 3 Fe at 2.01–2.03 Å
O ×8 at 0.8541 0.1730 0.6194; neighbours 4 Li at 1.83–2.14 Å, 2 Fe at 2.04 Å
O ×8 at 0.8045 0.3339 0.8889; neighbours 3 Li at 2.00–2.09 Å, 3 Fe at 2.03–2.06 Å
O ×4 at 0.9013 0.5000 0.6187; neighbours 5 Li at 1.80–2.43 Å, 2 Fe at 2.03 Å
Volume 226.2 Å³ per formula unit, formation energy -4840 kJ/mol

NpCo3
Space group Pm-3m (No. 221), 4 atoms in the conventional cell
Cell: a = 3.765 Å
Np ×1 at 0.0000 0.0000 0.0000; neighbours 12 Co at 2.66 Å, 6 Np at 3.77 Å
Co ×3 at 0.0000 0.5000 0.5000; neighbours 8 Co at 2.66 Å, 4 Np at 2.66 Å
Volume 53.4 Å³ per formula unit, formation energy -18 kJ/mol
Same arrangement of atoms: MnCo3, UGa3, TbAl3, AcCe3

Zn3P2O12
Space group C2/m (No. 12), 34 atoms in the conventional cell
Cell: a = 14.202 Å, b = 5.852 Å, c = 5.543 Å, β = 106.99 °
Zn ×2 at 0.0000 0.0000 0.0000; neighbours 4 O at 2.01 Å
Zn ×4 at 0.3155 0.0000 0.8596; neighbours 4 O at 1.92–1.99 Å
P ×4 at 0.1892 0.0000 0.2619; neighbours 4 O at 1.50–1.58 Å
O ×8 at 0.1170 0.2038 0.1463; neighbours 1 P at 1.58 Å, 2 Zn at 1.99–2.01 Å
O ×4 at 0.2132 0.0000 0.5438; neighbours 1 P at 1.50 Å, 1 Zn at 1.92 Å
O ×4 at 0.2777 0.0000 0.1653; neighbours 1 P at 1.50 Å, 1 Zn at 1.92 Å
O ×8 at 0.0332 0.2543 0.5967; neighbours 1 O at 1.20 Å
Volume 220.3 Å³ per formula unit, formation energy -2758 kJ/mol